Crystal structure (calculated, machine-learned potential, ±0.03 eV/atom)

ZnDy2S4
Space group Pnma (No. 62), 28 atoms in the conventional cell
Cell: a = 13.467 Å, b = 7.867 Å, c = 6.286 Å
Dy ×4; neighbours 6 S at 2.71–2.74 Å
Dy ×4; neighbours 6 S at 2.70–2.77 Å
Zn ×4; neighbours 4 S at 2.29–2.39 Å
S ×4; neighbours 1 Zn at 2.29 Å, 3 Dy at 2.71–2.76 Å
S ×4; neighbours 1 Zn at 2.39 Å, 3 Dy at 2.70 Å
S ×8; neighbours 1 Zn at 2.37 Å, 3 Dy at 2.74–2.77 Å
Volume 166.5 Å³ per formula unit, formation energy -1.987 eV/atom